Reaction energies between solids at 0 K (computed)

SnSe2 + Cs2Se → Cs2SnSe3
Formation energies (kJ/mol): SnSe2 -125.38; Cs2Se -373.93; Cs2SnSe3 -642.78.
ΔE = 1×(-642.78) − 1×(-125.38) − 1×(-373.93) ≈ -143 ± 17 kJ/mol

GeO2 + 2 Ag2O → Ag4GeO4
Formation energies (kJ/mol): GeO2 -580; Ag2O -35; Ag4GeO4 -653.
ΔE = 1×(-653) − 1×(-580) − 2×(-35) = -3 ± 14 kJ/mol

2 CsBr + WBr4 → Cs2WBr6
Formation energies (kJ/mol): CsBr -400; WBr4 -250; Cs2WBr6 -1127.
ΔE = 1×(-1127) − 2×(-400) − 1×(-250) = -77 ± 6 kJ/mol

3 Ta2O5 + 7 Y2O3 → 2 Y7Ta3O18
Formation energies (kJ/mol): Ta2O5 -2072; Y2O3 -1924; Y7Ta3O18 -10103.
ΔE = 2×(-10103) − 3×(-2072) − 7×(-1924) = -522 ± 60 kJ/mol

3 MnO2 + 2 MgO → Mg2Mn3O8
Formation energies (kJ/mol): MnO2 -530; MgO -604; Mg2Mn3O8 -2855.
ΔE = 1×(-2855) − 3×(-530) − 2×(-604) = -57 ± 20 kJ/mol

3 LiF + 4 ZrF4 → Li3Zr4F19
Formation energies (kJ/mol): LiF -619.8; ZrF4 -1918.8; Li3Zr4F19 -9514.5.
ΔE = 1×(-9514.5) − 3×(-619.8) − 4×(-1918.8) ≈ 20 ± 18 kJ/mol

* * *

Lowest-energy products of mixtures of solids, 0 K

SnSe + Cd ⟶ Sn + CdSe   -0.52 ± 0.12 eV
TmI3 + SmI3: no products of lower energy found
TaI5 + CaI2: no products of lower energy found
PBr3 + Al ⟶ P + AlBr3   -3.52 ± 0.1 eV
3 SnBr2 + 2 Nd ⟶ 3 Sn + 2 NdBr3   -9.93 ± 0.2 eV
3 ReCl4 + 4 Ga ⟶ 3 Re + 4 GaCl3   -11.03 ± 0.4 eV
TbF3 + YF3: no products of lower energy found
4 RhCl3 + 3 Sn ⟶ 4 Rh + 3 SnCl4   -4.20 ± 0.4 eV
Bi2Se3 + PtSe2: no products of lower energy found
ZrI4 + AsI3: no products of lower energy found

* * *

Crystal structures (±0.7 kcal/mol per atom)

### NaCu3SnSe4
Space group P-43m (No. 215), 9 atoms in the conventional cell
Cell: a = 6.021 Å
Na ×1 at 0.0000 0.0000 0.0000
Cu ×3 at 0.5000 0.0000 0.5000
Sn ×1 at 0.5000 0.5000 0.5000
Se ×4 at 0.7382 0.7382 0.7382
Volume 218.3 Å³ per formula unit, formation energy -73 kcal/mol

---

### Rb2TlAuCl6
Space group P-1 (No. 2), 10 atoms in the conventional cell
Cell: a = 7.164 Å, b = 7.260 Å, c = 7.266 Å, α = 113.84 °, β = 98.79 °, γ = 114.30 °
Rb ×2 at 0.7505 0.5056 0.2538
Tl ×1 at 0.0000 0.0000 0.0000
Au ×1 at 0.5000 0.0000 0.5000
Cl ×2 at 0.2159 0.4481 0.2214
Cl ×2 at 0.1913 0.0016 0.3595
Cl ×2 at 0.7079 0.9888 0.1469
Volume 291.0 Å³ per formula unit, formation energy -297 kcal/mol

* * *

Lowest-energy products of mixtures of solids, 0 K

SnSe + Li2Se: no products of lower energy found

2 AcCl3 + 3 Ba = 2 Ac + 3 BaCl2
Formation energies (kJ/mol): AcCl3 -1109; Ba 0; Ac 0; BaCl2 -865.
ΔE = 2×(0) + 3×(-865) − 2×(-1109) − 3×(0) = -377 ± 20 kJ/mol

BeF2 + UF6: no products of lower energy found

* * *

5 SnSe2 + 4 Np → Sn + 2 Np2Se3 + 4 SnSe   -15.49 ± 0.7 eV
Ga2S3 + 6 Li → 2 Ga + 3 Li2S   -9.56 ± 0.4 eV
AgF + KF: no products of lower energy found
NiSe + Li2Se: no products of lower energy found
TiI4 + GaI3: no products of lower energy found
Na2Te + Lu2Te3: no products of lower energy found
3 WS2 + 4 Sm → 3 W + 2 Sm2S3   -15.82 ± 0.4 eV
AsBr3 + NiBr2: no products of lower energy found
4 CeF4 + Hf → 4 CeF3 + HfF4   -12.05 ± 0.4 eV
VF5 + Sn → SnF2 + VF3   -4.11 ± 0.14 eV

* * *

Crystal structure (±3 kJ/mol per atom)

### Cu3Fe2Sn6Se16
Space group Pm (No. 6), 27 atoms in the conventional cell
Cell: a = 7.576 Å, b = 7.656 Å, c = 10.717 Å, β = 90.92 °
Fe ×1 at 0.7487 0.0000 0.2476; neighbours 6 Se at 2.44–2.49 Å
Fe ×1 at 0.2472 0.5000 0.7441; neighbours 6 Se at 2.60–2.67 Å
Cu ×1 at 0.0104 0.5000 0.1389; neighbours 4 Se at 2.42–2.45 Å
Cu ×1 at 0.5236 0.0000 0.6284; neighbours 4 Se at 2.40–2.45 Å
Cu ×1 at 0.9761 0.0000 0.8691; neighbours 4 Se at 2.39–2.45 Å
Sn ×1 at 0.7455 0.5000 0.7439; neighbours 6 Se at 2.66–2.73 Å
Sn ×1 at 0.2605 0.0000 0.2531; neighbours 6 Se at 2.67–2.74 Å
Sn ×2 at 0.9981 0.2576 0.4992; neighbours 6 Se at 2.65–2.74 Å
Sn ×2 at 0.4990 0.7496 0.0038; neighbours 6 Se at 2.66–2.71 Å
Se ×1 at 0.7390 0.5000 0.4939; neighbours 3 Sn at 2.68–2.70 Å
Se ×1 at 0.2462 0.0000 0.9975; neighbours 1 Cu at 2.45 Å, 3 Sn at 2.71–2.74 Å
Se ×1 at 0.2473 0.5000 0.5017; neighbours 1 Fe at 2.60 Å, 2 Sn at 2.65 Å
Se ×1 at 0.7463 0.0000 0.0202; neighbours 1 Cu at 2.40 Å, 1 Fe at 2.44 Å, 2 Sn at 2.68 Å
Se ×2 at 0.0029 0.7383 0.7485; neighbours 1 Cu at 2.39 Å, 1 Fe at 2.60 Å, 2 Sn at 2.67 Å
Se ×2 at 0.5254 0.2297 0.2516; neighbours 1 Fe at 2.44 Å, 2 Sn at 2.66 Å
Se ×1 at 0.2485 0.0000 0.5051; neighbours 1 Cu at 2.45 Å, 3 Sn at 2.70–2.74 Å
Se ×1 at 0.7518 0.5000 0.9986; neighbours 1 Cu at 2.45 Å, 3 Sn at 2.71–2.73 Å
Se ×1 at 0.7553 0.0000 0.4778; neighbours 1 Cu at 2.40 Å, 1 Fe at 2.47 Å, 2 Sn at 2.70 Å
Se ×1 at 0.2528 0.5000 0.9934; neighbours 1 Cu at 2.43 Å, 2 Sn at 2.67 Å, 1 Fe at 2.67 Å
Se ×2 at 0.9841 0.7737 0.2502; neighbours 1 Cu at 2.42 Å, 1 Fe at 2.49 Å, 2 Sn at 2.68–2.72 Å
Se ×2 at 0.4910 0.2604 0.7527; neighbours 1 Cu at 2.41 Å, 1 Fe at 2.60 Å, 2 Sn at 2.66–2.69 Å
Volume 621.5 Å³ per formula unit, formation energy -1056 kJ/mol

* * *

Lowest-energy products of mixtures of solids, 0 K

3 SnSe + 2 Ti ⟶ 3 Sn + Ti2Se3   -85 ± 7 kcal/mol
Gd2Se3 + 2 K ⟶ 2 GdSe + K2Se   -29 ± 6 kcal/mol
4 AuF3 + 3 Ir ⟶ 4 Au + 3 IrF4   -126 ± 9 kcal/mol
3 Pr2Se3 + In2Se3 ⟶ 2 Pr3InSe6   -8 ± 14 kcal/mol
2 RhCl3 + 3 Co ⟶ 2 Rh + 3 CoCl2   -77 ± 5 kcal/mol
AcBr3 + Y: no products of lower energy found
FeI2 + 2 Li ⟶ Fe + 2 LiI   -103 ± 2 kcal/mol
Er2S3 + ThS2: no products of lower energy found
LuI3 + PmI3: no products of lower energy found
PdS2 + SnS2: no products of lower energy found

* * *

Bond lengths by coordination number

Sn–Se: neighbours 3; average length, median 2.63 Å; average length, middle 80% 2.55–2.79 Å; crystals 4; example K8Sn8Se20O9. Sn–Se: neighbours 4; average length, median 2.53 Å; average length, middle 80% 2.50–2.55 Å; crystals 126; example Cu2NiSnSe4. Sn–Se: neighbours 5; average length, median 2.66 Å; average length, middle 80% 2.63–2.84 Å; crystals 8; example Rb2Sn4Se9O. Sn–Se: neighbours 6; average length, median 2.83 Å; average length, middle 80% 2.69–2.99 Å; crystals 21; example CuCrSnSe4.